# Crystal structures (computed, machine-learned potential, ±1.2 kcal/mol per atom)

### GdReB4
Space group Pbam (No. 55), 24 atoms in the conventional cell
Cell: a = 5.990 Å, b = 11.582 Å, c = 3.600 Å
Gd ×4 at 0.1258 0.8495 0.5000; neighbours 14 B at 2.67–2.80 Å, 4 Re at 3.04–3.12 Å, 5 Gd at 3.60–3.80 Å
Re ×4 at 0.1321 0.5867 0.5000; neighbours 10 B at 2.32–2.38 Å, 3 Re at 2.56–3.60 Å, 4 Gd at 3.04–3.12 Å
B ×4 at 0.2849 0.6847 0.0000; neighbours 3 B at 1.83–1.86 Å, 2 Re at 2.32 Å, 4 Gd at 2.75–2.79 Å
B ×4 at 0.3629 0.5314 0.0000; neighbours 3 B at 1.75–1.84 Å, 2 Re at 2.36 Å, 4 Gd at 2.76 Å
B ×4 at 0.3866 0.9531 0.0000; neighbours 3 B at 1.74–1.76 Å, 4 Re at 2.37 Å, 2 Gd at 2.67 Å
B ×4 at 0.4754 0.8086 0.0000; neighbours 3 B at 1.76–1.86 Å, 2 Re at 2.36 Å, 4 Gd at 2.72–2.80 Å
Volume 62.4 Å³ per formula unit, formation energy -83 kcal/mol

### WTeCl9
Space group P-1 (No. 2), 22 atoms in the conventional cell
Cell: a = 6.297 Å, b = 9.075 Å, c = 10.962 Å, α = 73.69 °, β = 74.64 °, γ = 88.50 °
Te ×2 at 0.1271 0.6697 0.1644; neighbours 3 Cl at 2.29–2.31 Å
W ×2 at 0.5665 0.2559 0.2984; neighbours 6 Cl at 2.25–2.42 Å
Cl ×2 at 0.9169 0.3865 0.1698; neighbours 1 W at 2.41 Å
Cl ×2 at 0.5668 0.4935 0.6943; neighbours 1 W at 2.42 Å
Cl ×2 at 0.6623 0.2439 0.4849; neighbours 1 W at 2.25 Å
Cl ×2 at 0.2237 0.1453 0.3971; neighbours 1 W at 2.26 Å
Cl ×2 at 0.0974 0.3644 0.6270; neighbours 1 Te at 2.29 Å
Cl ×2 at 0.4881 0.3031 0.0913; neighbours 1 W at 2.37 Å
Cl ×2 at 0.8804 0.8071 0.0609; neighbours 1 Te at 2.30 Å
Cl ×2 at 0.6913 0.1125 0.8344; neighbours 1 Te at 2.31 Å
Cl ×2 at 0.7194 0.0304 0.2819; neighbours 1 W at 2.27 Å
Volume 289.5 Å³ per formula unit, formation energy -207 kcal/mol

---

### CdNO4
Space group P2_12_12_1 (No. 19), 24 atoms in the conventional cell
Cell: a = 4.149 Å, b = 6.654 Å, c = 11.079 Å
Cd ×4 at 0.4236 0.7218 0.8727; neighbours 5 O at 2.20–2.35 Å
N ×4 at 0.1828 0.8340 0.6368; neighbours 3 O at 1.23–1.30 Å
O ×4 at 0.0585 0.9248 0.5520; neighbours 1 N at 1.23 Å
O ×4 at 0.4142 0.9196 0.6974; neighbours 1 N at 1.30 Å, 2 Cd at 2.26–2.35 Å
O ×4 at 0.0993 0.6656 0.6701; neighbours 1 N at 1.23 Å
O ×4 at 0.9250 0.8079 0.9178; neighbours 3 Cd at 2.20–2.33 Å
Volume 76.5 Å³ per formula unit, formation energy -55 kcal/mol

---

### MgAl4H12O12
Space group P1 (No. 1), 29 atoms in the conventional cell
Cell: a = 5.117 Å, b = 7.067 Å, c = 7.277 Å, α = 90.36 °, β = 108.88 °, γ = 110.43 °
Mg ×1 at 0.2580 0.8343 0.4415; neighbours 1 H at 1.80 Å, 4 O at 1.89–2.07 Å
Al ×1 at 0.3358 0.8088 0.8422; neighbours 6 O at 1.82–1.98 Å
Al ×1 at 0.6763 0.1651 0.1602; neighbours 6 O at 1.85–2.03 Å
Al ×1 at 0.7160 0.6470 0.6779; neighbours 6 O at 1.78–2.03 Å
Al ×1 at 0.3295 0.3313 0.3294; neighbours 6 O at 1.87–1.94 Å
H ×1 at 0.9930 0.6863 0.0448; neighbours 1 O at 0.98 Å
H ×1 at 0.0165 0.3965 0.0088; neighbours 1 O at 0.97 Å
H ×1 at 0.9747 0.2932 0.5071; neighbours 1 O at 0.96 Å
H ×1 at 0.9466 0.7243 0.2167; neighbours 1 Mg at 1.80 Å
H ×1 at 0.5393 0.2778 0.6726; neighbours 1 O at 0.96 Å
H ×1 at 0.5405 0.6892 0.3265; neighbours 1 O at 0.97 Å
H ×1 at 0.7608 0.8278 0.1499; neighbours 1 O at 0.98 Å
H ×1 at 0.2321 0.1412 0.8726; neighbours 1 O at 0.96 Å
H ×1 at 0.4497 0.4946 0.9027; neighbours 1 O at 0.96 Å
H ×1 at 0.7629 0.5314 0.2234; neighbours 1 O at 0.98 Å
H ×1 at 0.1825 0.9963 0.1650; neighbours 1 O at 0.97 Å
H ×1 at 0.7706 0.0315 0.7394; neighbours 1 O at 0.96 Å
O ×1 at 0.0128 0.6619 0.9182; neighbours 1 H at 0.98 Å, 2 Al at 1.88 Å
O ×1 at 0.0103 0.2824 0.0829; neighbours 1 H at 0.97 Å, 2 Al at 1.89–1.93 Å
O ×1 at 0.9916 0.2171 0.4037; neighbours 1 H at 0.96 Å, 2 Al at 1.89 Å
O ×1 at 0.0343 0.7687 0.6099; neighbours 2 Al at 1.78–1.82 Å, 1 Mg at 1.89 Å
O ×1 at 0.6103 0.3677 0.5855; neighbours 1 H at 0.96 Å, 2 Al at 1.90 Å
O ×1 at 0.4232 0.6155 0.4026; neighbours 1 H at 0.97 Å, 2 Al at 1.92–2.03 Å, 1 Mg at 2.06 Å
O ×1 at 0.6163 0.8935 0.0984; neighbours 1 H at 0.98 Å, 2 Al at 1.86–1.88 Å
O ×1 at 0.3914 0.0921 0.9039; neighbours 1 H at 0.96 Å, 2 Al at 1.89–1.95 Å
O ×1 at 0.4184 0.5732 0.7956; neighbours 1 H at 0.96 Å, 2 Al at 1.90 Å
O ×1 at 0.6014 0.3975 0.1980; neighbours 1 H at 0.98 Å, 2 Al at 1.85–1.87 Å
O ×1 at 0.3522 0.0688 0.2802; neighbours 1 H at 0.97 Å, 2 Al at 1.94–2.03 Å, 1 Mg at 2.05 Å
O ×1 at 0.6185 0.8983 0.6995; neighbours 1 H at 0.96 Å, 2 Al at 1.98–2.02 Å, 1 Mg at 2.07 Å
Volume 231.2 Å³ per formula unit, formation energy -1293 kcal/mol

---

### Pb3IF5
Space group Cc (No. 9), 36 atoms in the conventional cell
Cell: a = 4.336 Å, b = 7.408 Å, c = 22.309 Å, β = 90.06 °
Pb ×4 at 0.5314 0.1703 0.3644; neighbours 6 F at 2.26–2.78 Å, 3 I at 3.53–3.76 Å
Pb ×4 at 0.5013 0.8449 0.6458; neighbours 4 F at 2.29–2.58 Å, 3 I at 3.31–3.35 Å
Pb ×4 at 0.5026 0.5472 0.4910; neighbours 9 F at 2.34–2.96 Å
I ×4 at 0.5029 0.1853 0.7446; neighbours 6 Pb at 3.31–3.76 Å
F ×4 at 0.4936 0.1616 0.4693; neighbours 4 Pb at 2.34–2.90 Å
F ×4 at 0.4975 0.8304 0.5434; neighbours 4 Pb at 2.29–2.96 Å
F ×4 at 0.4941 0.4727 0.3766; neighbours 4 Pb at 2.26–2.76 Å
F ×4 at 0.5012 0.5164 0.6198; neighbours 4 Pb at 2.50–2.88 Å
F ×4 at 0.4803 0.7868 0.4151; neighbours 3 Pb at 2.41–2.78 Å
Volume 179.1 Å³ per formula unit, formation energy -414 kcal/mol